Mixtures of solids and their lowest-energy products at 0 K (calculated, machine-learned potential)

ZrBr4 + BeBr2: no products of lower energy found
5 B2O3 + 5 HgO = Hg3B2O6 + 2 HgB4O7   -91 ± 60 kJ/mol
Lu2S3 + Tl: no products of lower energy found
Al2S3 + Cr2S3: no products of lower energy found
BCl3 + EuCl2: no products of lower energy found
FeCl3 + ErCl3: no products of lower energy found

* * *

12 ZrBr4 + 16 Al → 7 AlBr3 + 3 ZrAl3 + 9 ZrBr3
Formation energies (kcal/mol): ZrBr4 -166.6; Al 0.0; AlBr3 -118.9; ZrAl3 -47.4; ZrBr3 -144.4.
ΔE = 7×(-118.9) + 3×(-47.4) + 9×(-144.4) − 12×(-166.6) − 16×(0.0) ≈ -275 ± 18 kcal/mol

Tl2Te3 + Ir → IrTe2 + Tl2Te
Formation energies (kcal/mol): Tl2Te3 -19; Ir 0; IrTe2 -23; Tl2Te -17.
ΔE = 1×(-23) + 1×(-17) − 1×(-19) − 1×(0) = -21 ± 5 kcal/mol

5 SnS + 3 Np → 5 Sn + Np3S5
Formation energies (kcal/mol): SnS -24.48; Np 0.00; Sn 0.00; Np3S5 -367.97.
ΔE = 5×(0.00) + 1×(-367.97) − 5×(-24.48) − 3×(0.00) ≈ -246 ± 30 kcal/mol

Lu2Te3 + MnTe: no products of lower energy found

2 GaF3 + 3 Ba → 2 Ga + 3 BaF2
Formation energies (kcal/mol): GaF3 -271; Ba 0; Ga 0; BaF2 -290.
ΔE = 2×(0) + 3×(-290) − 2×(-271) − 3×(0) = -328 ± 5 kcal/mol

PtF4 + CeF4: no products of lower energy found

LaCl3 + LiCl: no products of lower energy found

EuSe + Bi: no products of lower energy found

* * *

ZrBr4 + 4 Rb → Zr + 4 RbBr
Formation energies (eV): ZrBr4 −7.2228; Rb 0.0000; Zr 0.0000; RbBr −4.0273.
ΔE = 1×(0.0000) + 4×(−4.0273) − 1×(−7.2228) − 4×(0.0000) ≈ −8.89 ± 0.18 eV

ReCl4 + PtCl2 → PtCl3 + ReCl3
Formation energies (eV): ReCl4 −3.54; PtCl2 −1.37; PtCl3 −1.98; ReCl3 −3.03.
ΔE = 1×(−1.98) + 1×(−3.03) − 1×(−3.54) − 1×(−1.37) = −0.10 ± 0.06 eV

Zr3N4 + NdN: no products of lower energy found

MoF6 + 2 Ce → Mo + 2 CeF3
Formation energies (eV): MoF6 −16.839; Ce 0.000; Mo 0.000; CeF3 −17.724.
ΔE = 1×(0.000) + 2×(−17.724) − 1×(−16.839) − 2×(0.000) ≈ −18.61 ± 0.18 eV

ThO2 + Mo: no products of lower energy found

MnI2 + TaI5: no products of lower energy found

FeBr2 + Pd: no products of lower energy found

ZnCl2 + TbCl3: no products of lower energy found

Np2O5 + 2 Cs → NpO2 + Cs2NpO3
Formation energies (eV): Np2O5 −22.54; Cs 0.00; NpO2 −11.03; Cs2NpO3 −15.23.
ΔE = 1×(−11.03) + 1×(−15.23) − 1×(−22.54) − 2×(0.00) = −3.72 ± 0.18 eV

MnO + CeO2: no products of lower energy found

* * *

ZrBr4 + 4 Li = Zr + 4 LiBr   -163 ± 4 kcal/mol
CeCl3 + In: no products of lower energy found
Ga2S3 + Rb2S = 2 RbGaS2   -53 ± 4 kcal/mol
Hf3N4 + 2 Ho = Hf3N2 + 2 HoN   -73 ± 17 kcal/mol

* * *

3 ZrBr4 + 4 Pr → 3 Zr + 4 PrBr3   -13.48 ± 0.4 eV
Ho2O3 + Re: no products of lower energy found
3 H2Se + 2 In → 3 H2 + In2Se3   -3.32 ± 0.6 eV
LuI3 + Nb: no products of lower energy found
P2S5 + 5 Pd → 3 PdS + 2 PdPS   -4.18 ± 0.4 eV
SiI4 + 2 Sr → Si + 2 SrI2   -9.63 ± 0.14 eV
RbCl + Ni: no products of lower energy found
InF3 + GaF3: no products of lower energy found

* * *

ZrBr polymorphs (±0.3 kcal/mol)

A) R-3m, 49.3 Å³ per formula unit, energy above the lowest 0.0 kcal/mol; a = 3.494 Å, c = 27.969 Å
   Zr (0.333, 0.667, 0.875): 3 Br at 2.75 Å
   Br (0.667, 0.333, 0.725): 3 Zr at 2.75 Å

B) P-3m1, 48.5 Å³ per formula unit, energy above the lowest 4.1 kcal/mol; a = 3.418 Å, c = 9.584 Å
   Zr (0.667, 0.333, 0.629): 3 Br at 2.76 Å
   Br (0.667, 0.333, 0.171): 3 Zr at 2.76 Å